# Relaxed crystal structures (calculated, ±0.05 eV per atom)

BaHgS2
Space group Pmc2_1 (No. 26), 16 atoms in the conventional cell
Cell: a = 4.191 Å, b = 14.299 Å, c = 7.309 Å
Ba ×2 at 0.5000 0.8985 0.0038; neighbours 7 S at 3.15–3.31 Å
Ba ×2 at 0.5000 0.6089 0.6814; neighbours 7 S at 3.19–3.28 Å
Hg ×2 at 0.0000 0.3517 0.6656; neighbours 5 S at 2.34–3.27 Å
Hg ×2 at 0.0000 0.1416 0.0003; neighbours 4 S at 2.45–3.00 Å
S ×2 at 0.0000 0.5315 0.3894; neighbours 2 Hg at 2.34–3.27 Å, 4 Ba at 3.19–3.28 Å
S ×2 at 0.5000 0.2228 0.8892; neighbours 4 Hg at 2.53–3.23 Å, 2 Ba at 3.22–3.31 Å
S ×2 at 0.0000 0.2623 0.3978; neighbours 1 Hg at 2.34 Å, 4 Ba at 3.21 Å
S ×2 at 0.0000 0.9841 0.7288; neighbours 2 Hg at 2.45–3.00 Å, 4 Ba at 3.15 Å
Volume 109.5 Å³ per formula unit, formation energy -5.64 eV per formula unit

---

BaHgSnS4
Space group Pnn2 (No. 34), 28 atoms in the conventional cell
Cell: a = 10.768 Å, b = 10.780 Å, c = 6.610 Å
Ba ×2 at 0.5000 0.5000 0.9504; neighbours 8 S at 3.20–3.31 Å
Ba ×2 at 0.0000 0.5000 0.9480; neighbours 8 S at 3.20–3.30 Å
Sn ×4 at 0.7506 0.2129 0.9634; neighbours 4 S at 2.34–2.43 Å
Hg ×4 at 0.7469 0.3275 0.5017; neighbours 4 S at 2.42–2.76 Å
S ×4 at 0.9208 0.2354 0.7320; neighbours 1 Sn at 2.40 Å, 1 Hg at 2.61 Å, 2 Ba at 3.26–3.30 Å
S ×4 at 0.5786 0.2344 0.7342; neighbours 1 Sn at 2.40 Å, 1 Hg at 2.58 Å, 2 Ba at 3.27–3.31 Å
S ×4 at 0.7504 0.4040 0.1577; neighbours 1 Hg at 2.42 Å, 1 Sn at 2.43 Å, 2 Ba at 3.20 Å
S ×4 at 0.7505 0.0523 0.2022; neighbours 1 Sn at 2.34 Å, 1 Hg at 2.76 Å, 2 Ba at 3.20 Å
Volume 191.8 Å³ per formula unit, formation energy -7.45 eV per formula unit

---

BaHg2Sb
Space group Imm2 (No. 44), 8 atoms in the conventional cell
Cell: a = 4.585 Å, b = 5.119 Å, c = 11.055 Å
Ba ×2 at 0.5000 0.5000 0.0783; neighbours 4 Sb at 3.61 Å, 9 Hg at 3.61–3.86 Å, 4 Ba at 4.59–5.12 Å
Hg ×2 at 0.0000 0.0000 0.9187; neighbours 2 Hg at 2.76 Å, 1 Sb at 2.86 Å, 5 Ba at 3.76–3.86 Å
Hg ×2 at 0.0000 0.5000 0.8257; neighbours 2 Hg at 2.76 Å, 2 Sb at 2.82 Å, 4 Ba at 3.61–3.75 Å
Sb ×2 at 0.5000 0.5000 0.6776; neighbours 3 Hg at 2.82–2.86 Å, 4 Ba at 3.61 Å
Volume 129.7 Å³ per formula unit, formation energy -2.31 eV per formula unit